# Polymorphs of AgCd (computed, from a machine-learned potential, ±7 meV/atom)

A) Pm-3m, 36.3 Å³ per formula unit, energy above the lowest 0 meV/atom; a = 3.310 Å
   Cd (0.500, 0.500, 0.500): 8 Ag at 2.87 Å, 6 Cd at 3.31 Å
   Ag (0.000, 0.000, 0.000): 8 Cd at 2.87 Å, 6 Ag at 3.31 Å
B) P-6m2, 36.5 Å³ per formula unit, energy above the lowest 27 meV/atom; a = 2.993 Å, c = 4.703 Å
   Cd (0.000, 0.000, 0.500): 6 Ag at 2.92 Å, 6 Cd at 2.99 Å
   Ag (0.333, 0.667, 0.000): 6 Cd at 2.92 Å, 6 Ag at 2.99 Å
C) R-3m, 36.5 Å³ per formula unit, energy above the lowest 32 meV/atom; a = 2.985 Å, c = 14.178 Å
   Cd (0.000, 0.000, 0.500): 6 Ag at 2.92 Å, 6 Cd at 2.98 Å
   Ag (0.667, 0.333, 0.333): 6 Cd at 2.92 Å, 6 Ag at 2.98 Å